# LH4AsO6, L = Al, Ga and In, space group Pbca (No. 61) (computed, from a machine-learned potential, ±0.05 eV/atom)

AlH4AsO6: a 8.734 Å; b 9.746 Å; c 10.042 Å; L–O distance 1.85 Å; energy of formation -1.754 eV/atom. GaH4AsO6: a 8.794 Å; b 9.884 Å; c 10.106 Å; L–O distance 1.92 Å; energy of formation -1.487 eV/atom. InH4AsO6: a 9.033 Å; b 10.290 Å; c 10.412 Å; L–O distance 2.10 Å; energy of formation -1.429 eV/atom.

---

# ZH4PO6, Z = Al, Ga and In, space group Pbca (No. 61) (±0.05 eV per atom)

compound  a (Å)  b (Å)   c (Å)   volume per formula unit (Å³)  Z–O distance (Å)  energy of formation (eV per formula unit)
AlH4PO6   8.511  9.572   9.789   99.7                          1.85              -25.02
GaH4PO6   8.567  9.708   9.893   102.9                         1.92              -21.74
InH4PO6   8.770  10.126  10.330  114.7                         2.10              -21.02